## Relaxed crystal structures (calculated, ±0.05 eV/atom)

CuTeSeI
Space group P2_1/c (No. 14), 16 atoms in the conventional cell
Cell: a = 8.332 Å, b = 4.829 Å, c = 12.828 Å, β = 116.81 °
Cu ×4; neighbours 1 Se at 2.41 Å, 1 Te at 2.56 Å, 2 I at 2.60–2.64 Å
Te ×4; neighbours 2 Se at 2.56–2.61 Å, 1 Cu at 2.56 Å
Se ×4; neighbours 1 Cu at 2.41 Å, 2 Te at 2.56–2.61 Å
I ×4; neighbours 2 Cu at 2.60–2.64 Å
Volume 115.2 Å³ per formula unit, formation energy -0.215 eV/atom

---

Tl2CuI3
Space group Pnnm (No. 58), 24 atoms in the conventional cell
Cell: a = 9.086 Å, b = 9.423 Å, c = 9.217 Å
Tl ×8; neighbours 8 I at 3.42–3.71 Å
Cu ×4; neighbours 4 I at 2.63–2.66 Å
I ×4; neighbours 2 Cu at 2.66 Å, 4 Tl at 3.42–3.67 Å
I ×4; neighbours 1 Cu at 2.63 Å, 6 Tl at 3.42–3.71 Å
I ×4; neighbours 1 Cu at 2.66 Å, 6 Tl at 3.44–3.65 Å
Volume 197.3 Å³ per formula unit, formation energy -0.557 eV/atom

---

Cu11In9
Space group C2/m (No. 12), 40 atoms in the conventional cell
Cell: a = 12.650 Å, b = 4.316 Å, c = 12.702 Å, β = 109.78 °
In ×4; neighbours 9 Cu at 2.62–2.86 Å, 2 In at 3.06–3.46 Å
In ×4; neighbours 8 Cu at 2.64–2.87 Å, 3 In at 3.06–3.27 Å
In ×4; neighbours 8 Cu at 2.58–3.01 Å, 3 In at 3.12–3.27 Å
In ×4; neighbours 6 Cu at 2.66–2.92 Å, 5 In at 3.01–3.46 Å
In ×2; neighbours 6 Cu at 2.60–2.78 Å, 6 In at 3.05–3.11 Å
Cu ×4; neighbours 5 In at 2.58–2.78 Å, 7 Cu at 2.69–3.21 Å
Cu ×4; neighbours 7 In at 2.68–2.86 Å, 4 Cu at 2.68–2.72 Å
Cu ×4; neighbours 4 Cu at 2.61–2.77 Å, 6 In at 2.64–2.73 Å
Cu ×2; neighbours 6 Cu at 2.48–2.69 Å, 6 In at 2.86–3.01 Å
Cu ×4; neighbours 5 Cu at 2.48–2.72 Å, 6 In at 2.66–2.85 Å
Cu ×4; neighbours 7 In at 2.60–2.92 Å, 4 Cu at 2.61–2.72 Å
Volume 326.3 Å³ per formula unit, formation energy -0.102 eV/atom

---

CuIn2
Space group I4/mcm (No. 140), 12 atoms in the conventional cell
Cell: a = 7.003 Å, c = 5.026 Å
In ×8; neighbours 2 Cu at 2.65 Å, 7 In at 3.06–3.32 Å
Cu ×4; neighbours 2 Cu at 2.51 Å, 4 In at 2.65 Å
Volume 61.6 Å³ per formula unit, formation energy 0.092 eV/atom
Same arrangement of atoms: AuTl2, PtTl2, AgIn2